Relaxed crystal structures (calculated, from a machine-learned potential, ±0.7 kcal/mol per atom)

### MgSbF5
Space group P2_1/c (No. 14), 28 atoms in the conventional cell
Cell: a = 5.518 Å, b = 9.962 Å, c = 7.989 Å, β = 120.68 °
Mg ×4 at 0.5316 0.0265 0.8133; neighbours 6 F at 1.95–2.08 Å
Sb ×4 at 0.9481 0.7793 0.6704; neighbours 5 F at 1.98–2.31 Å
F ×4 at 0.7175 0.9383 0.6911; neighbours 1 Mg at 1.95 Å, 1 Sb at 2.09 Å
F ×4 at 0.6388 0.6020 0.5346; neighbours 2 Mg at 2.01 Å, 1 Sb at 2.31 Å
F ×4 at 0.8089 0.4196 0.8459; neighbours 1 Mg at 1.96 Å, 1 Sb at 1.99 Å
F ×4 at 0.8379 0.1573 0.9391; neighbours 1 Mg at 1.96 Å, 1 Sb at 2.17 Å
F ×4 at 0.6948 0.6744 0.8926; neighbours 1 Sb at 1.98 Å, 1 Mg at 2.08 Å
Volume 94.4 Å³ per formula unit, formation energy -484 kcal/mol

### MgSmF4
Space group Cmcm (No. 63), 24 atoms in the conventional cell
Cell: a = 4.032 Å, b = 14.461 Å, c = 5.512 Å
Sm ×4 at 0.0000 0.8391 0.2500; neighbours 8 F at 2.48–2.90 Å
Mg ×4 at 0.5000 0.9097 0.7500; neighbours 6 F at 1.90–2.02 Å
F ×4 at 0.5000 0.0000 0.5000; neighbours 2 Mg at 1.90 Å
F ×8 at 0.5000 0.8124 0.9971; neighbours 1 Mg at 1.96 Å, 3 Sm at 2.48–2.58 Å
F ×4 at 0.5000 0.5990 0.2500; neighbours 2 Mg at 2.02 Å, 2 Sm at 2.90 Å
Volume 80.3 Å³ per formula unit, formation energy -544 kcal/mol

### MgSnF6
Space group R-3 (No. 148), 24 atoms in the conventional cell
Cell: a = 5.195 Å, c = 13.630 Å
Mg ×3 at 0.3333 0.6667 0.1667; neighbours 6 F at 1.97 Å
Sn ×3 at 0.6667 0.3333 0.3333; neighbours 6 F at 1.95 Å
F ×18 at 0.0599 0.3319 0.0828; neighbours 1 Sn at 1.95 Å, 1 Mg at 1.97 Å
Volume 106.2 Å³ per formula unit, formation energy -585 kcal/mol

### MgSnF5
Space group P1 (No. 1), 14 atoms in the conventional cell
Cell: a = 5.317 Å, b = 5.586 Å, c = 7.660 Å, α = 106.19 °, β = 101.62 °, γ = 99.34 °
Mg ×1 at 0.5670 0.4257 0.8373; neighbours 5 F at 1.86–1.98 Å
Mg ×1 at 0.5404 0.7568 0.2185; neighbours 5 F at 1.87–1.98 Å
Sn ×1 at 0.9735 0.4260 0.4764; neighbours 6 F at 1.90–1.98 Å
Sn ×1 at 0.0607 0.0372 0.9681; neighbours 5 F at 2.16–2.47 Å
F ×1 at 0.0633 0.3348 0.2343; neighbours 2 Sn at 1.96–2.24 Å
F ×1 at 0.8295 0.4948 0.6994; neighbours 1 Mg at 1.96 Å, 1 Sn at 1.98 Å
F ×1 at 0.2792 0.9413 0.1984; neighbours 1 Mg at 1.87 Å, 1 Sn at 2.16 Å
F ×1 at 0.6678 0.5348 0.3533; neighbours 1 Mg at 1.94 Å, 1 Sn at 1.98 Å
F ×1 at 0.7807 0.0699 0.4061; neighbours 1 Sn at 1.95 Å, 1 Mg at 1.97 Å
F ×1 at 0.7462 0.7603 0.0308; neighbours 2 Mg at 1.98 Å, 1 Sn at 2.31 Å
F ×1 at 0.1900 0.7628 0.5530; neighbours 1 Sn at 1.90 Å
F ×1 at 0.3327 0.4592 0.0027; neighbours 2 Mg at 1.94–1.96 Å, 1 Sn at 2.47 Å
F ×1 at 0.2760 0.3331 0.6168; neighbours 1 Mg at 1.93 Å, 1 Sn at 1.97 Å
F ×1 at 0.6930 0.1634 0.9048; neighbours 1 Mg at 1.86 Å, 1 Sn at 2.19 Å
Volume 104.1 Å³ per formula unit, formation energy -492 kcal/mol

### SrMgF4
Space group P2_1 (No. 4), 72 atoms in the conventional cell
Cell: a = 7.442 Å, b = 16.801 Å, c = 7.762 Å, β = 104.97 °
Sr ×2 at 0.6511 0.0640 0.6602; neighbours 9 F at 2.37–3.26 Å
Sr ×2 at 0.6683 0.7288 0.6657; neighbours 9 F at 2.37–2.69 Å
Sr ×2 at 0.3416 0.8941 0.8365; neighbours 9 F at 2.44–2.64 Å
Sr ×2 at 0.7309 0.7481 0.1825; neighbours 10 F at 2.41–2.89 Å
Sr ×2 at 0.3170 0.5740 0.8319; neighbours 10 F at 2.43–3.14 Å
Sr ×2 at 0.7143 0.4122 0.6828; neighbours 10 F at 2.47–3.15 Å
Mg ×2 at 0.8267 0.2536 0.4564; neighbours 6 F at 1.92–2.02 Å
Mg ×2 at 0.8422 0.9192 0.9583; neighbours 6 F at 1.94–1.98 Å
Mg ×2 at 0.8390 0.5866 0.4560; neighbours 6 F at 1.93–2.01 Å
Mg ×2 at 0.1731 0.7512 0.0441; neighbours 6 F at 1.90–2.01 Å
Mg ×2 at 0.1622 0.4185 0.5380; neighbours 6 F at 1.90–2.01 Å
Mg ×2 at 0.1679 0.0874 0.0402; neighbours 6 F at 1.93–2.03 Å
F ×2 at 0.3889 0.4829 0.0866; neighbours 1 Mg at 1.98 Å, 3 Sr at 2.45–2.47 Å
F ×2 at 0.1516 0.4012 0.7885; neighbours 2 Mg at 1.98 Å, 3 Sr at 2.71–3.15 Å
F ×2 at 0.9308 0.6995 0.9507; neighbours 2 Mg at 1.96–2.03 Å, 2 Sr at 2.59–2.74 Å
F ×2 at 0.1183 0.7648 0.2810; neighbours 2 Mg at 1.98–2.00 Å, 2 Sr at 2.75–2.80 Å
F ×2 at 0.3282 0.3275 0.0972; neighbours 1 Mg at 1.97 Å, 3 Sr at 2.47–2.63 Å
F ×2 at 0.3220 0.9926 0.0613; neighbours 1 Mg at 1.94 Å, 3 Sr at 2.44–2.94 Å
F ×2 at 0.7116 0.8197 0.4460; neighbours 1 Mg at 1.90 Å, 2 Sr at 2.37–2.41 Å
F ×2 at 0.1636 0.4408 0.2903; neighbours 2 Mg at 1.95 Å, 1 Sr at 2.46 Å
F ×2 at 0.0489 0.1923 0.4760; neighbours 2 Mg at 1.92–1.98 Å, 2 Sr at 2.69–2.89 Å
F ×2 at 0.6007 0.6529 0.9269; neighbours 1 Mg at 2.00 Å, 3 Sr at 2.44–2.55 Å
F ×2 at 0.8828 0.6011 0.2191; neighbours 2 Mg at 1.96 Å, 1 Sr at 2.70 Å
F ×2 at 0.4011 0.8187 0.5722; neighbours 1 Mg at 1.98 Å, 3 Sr at 2.45–2.55 Å
F ×2 at 0.6714 0.4941 0.4013; neighbours 1 Mg at 1.97 Å, 3 Sr at 2.48–2.60 Å
F ×2 at 0.9245 0.3621 0.0048; neighbours 2 Mg at 1.94–2.00 Å, 2 Sr at 2.64–2.72 Å
F ×2 at 0.3867 0.1538 0.6248; neighbours 1 Mg at 1.99 Å, 3 Sr at 2.44–2.52 Å
F ×2 at 0.4101 0.8140 0.1278; neighbours 1 Mg at 2.01 Å, 3 Sr at 2.54–2.57 Å
F ×2 at 0.7090 0.1502 0.9098; neighbours 1 Mg at 1.90 Å, 2 Sr at 2.37–2.43 Å
F ×2 at 0.7780 0.2530 0.1946; neighbours 2 Mg at 1.97 Å, 2 Sr at 2.52–3.08 Å
F ×2 at 0.6605 0.1595 0.4275; neighbours 1 Mg at 1.98 Å, 3 Sr at 2.43–2.64 Å
F ×2 at 0.9514 0.0242 0.0380; neighbours 2 Mg at 1.93–1.97 Å, 2 Sr at 2.60–3.26 Å
F ×2 at 0.0789 0.8664 0.5438; neighbours 2 Mg at 1.95–2.02 Å, 2 Sr at 2.63–2.73 Å
F ×2 at 0.7765 0.5847 0.6927; neighbours 2 Mg at 2.01 Å, 2 Sr at 2.54–2.93 Å
F ×2 at 0.4043 0.4783 0.6138; neighbours 1 Mg at 2.01 Å, 3 Sr at 2.49–2.54 Å
F ×2 at 0.0659 0.5280 0.5534; neighbours 2 Mg at 1.93–1.99 Å, 2 Sr at 2.58–3.06 Å
Volume 78.1 Å³ per formula unit, formation energy -561 kcal/mol

### SrMgF4
Space group Cmcm (No. 63), 24 atoms in the conventional cell
Cell: a = 4.012 Å, b = 14.561 Å, c = 5.482 Å
Sr ×4 at 0.0000 0.8347 0.2500; neighbours 8 F at 2.45–2.90 Å
Mg ×4 at 0.5000 0.9099 0.7500; neighbours 6 F at 1.90–2.01 Å
F ×4 at 0.0000 0.5000 0.5000; neighbours 2 Mg at 1.90 Å
F ×8 at 0.5000 0.8130 0.9984; neighbours 1 Mg at 1.96 Å, 3 Sr at 2.45–2.55 Å
F ×4 at 0.5000 0.6003 0.2500; neighbours 2 Mg at 2.01 Å, 2 Sr at 2.90 Å
Volume 80.1 Å³ per formula unit, formation energy -556 kcal/mol

* * *

Relaxed crystal structures (±0.03 eV per atom)

MgTiF6
Space group R-3 (No. 148), 24 atoms in the conventional cell
Cell: a = 5.198 Å, c = 13.285 Å
Mg ×3 at 0.3333 0.6667 0.1667
Ti ×3 at 0.0000 0.0000 0.0000
F ×18 at 0.9896 0.4127 0.2526
Volume 103.6 Å³ per formula unit, formation energy -29.47 eV per formula unit
Same arrangement of atoms: LiAsF6, FeZrF6, CaSnF6, LiTaF6

---

MgTiF5
Space group P2_1/c (No. 14), 28 atoms in the conventional cell
Cell: a = 5.150 Å, b = 9.588 Å, c = 7.426 Å, β = 108.77 °
Mg ×4 at 0.5207 0.0123 0.2220
Ti ×4 at 0.1019 0.7590 0.3734
F ×4 at 0.4025 0.8870 0.3856
F ×4 at 0.3592 0.6069 0.4899
F ×4 at 0.1505 0.4033 0.2314
F ×4 at 0.2150 0.1392 0.1656
F ×4 at 0.1791 0.6733 0.1442
Volume 86.8 Å³ per formula unit, formation energy -25.68 eV per formula unit